# Be13X in Fm-3c (No. 226): X = Sc, Y and La (calculated, ±0.05 eV per atom)

- Be13Sc: a 10.015 Å, volume per formula unit 125.6 Å³, X–Be distance 2.94 Å, formation energy from the elements -2.37 eV per formula unit
- Be13Y: a 10.164 Å, volume per formula unit 131.2 Å³, X–Be distance 2.99 Å, formation energy from the elements -2.78 eV per formula unit
- Be13La: a 10.377 Å, volume per formula unit 139.7 Å³, X–Be distance 3.06 Å, formation energy from the elements -2.08 eV per formula unit